Crystal structure (computed, ±3 kJ/mol per atom)

NaFe2Si4O12
Space group C2 (No. 5), 38 atoms in the conventional cell
Cell: a = 9.573 Å, b = 8.680 Å, c = 5.261 Å, β = 109.16 °
Na ×2 at 0.0000 0.7030 0.0000
Fe ×2 at 0.0000 0.1036 0.0000
Fe ×2 at 0.0000 0.8991 0.5000
Si ×4 at 0.7952 0.4104 0.9918
Si ×4 at 0.7938 0.5888 0.4818
O ×4 at 0.6144 0.4210 0.8927
O ×4 at 0.6110 0.5757 0.3681
O ×4 at 0.8560 0.2368 0.0384
O ×4 at 0.8493 0.4983 0.7683
O ×4 at 0.8584 0.7592 0.5473
O ×4 at 0.8588 0.5080 0.2678
Volume 206.5 Å³ per formula unit, formation energy -4690 kJ/mol